# Crystal structure (calculated, machine-learned potential, ±0.7 kcal/mol per atom)

CaEuInFeO6
Space group F-43m (No. 216), 40 atoms in the conventional cell
Cell: a = 7.778 Å
Ca ×4 at 0.7500 0.7500 0.2500; neighbours 12 O at 2.75 Å
Eu ×4 at 0.7500 0.7500 0.7500; neighbours 12 O at 2.75 Å
In ×4 at 0.5000 0.0000 0.5000; neighbours 6 O at 2.05 Å
Fe ×4 at 0.0000 0.0000 0.5000; neighbours 6 O at 1.84 Å
O ×24 at 0.2634 0.5000 0.5000; neighbours 1 Fe at 1.84 Å, 1 In at 2.05 Å, 2 Ca at 2.75 Å, 2 Eu at 2.75 Å
Volume 117.6 Å³ per formula unit, formation energy -511 kcal/mol